YCu polymorphs (calculated, from a machine-learned potential, ±1.3 kJ/mol)

1) Pnma, 42.8 Å³ per formula unit, relative energy 0.0 kJ/mol; a = 7.105 Å, b = 4.485 Å, c = 5.379 Å
   Y (0.681, 0.750, 0.862): 7 Cu at 2.84–3.03 Å, 10 Y at 3.63–4.48 Å
   Cu (0.533, 0.750, 0.372): 2 Cu at 2.67 Å, 7 Y at 2.84–3.03 Å
2) Pm-3m, 41.4 Å³ per formula unit, relative energy 2.9 kJ/mol; a = 3.460 Å
   Y (0.500, 0.500, 0.500): 8 Cu at 3.00 Å, 6 Y at 3.46 Å
   Cu (0.000, 0.000, 0.000): 8 Y at 3.00 Å

YCuGe polymorphs (±7 meV/atom)

A) P-3m1, 58.4 Å³ per formula unit, relative energy 342 meV/atom; a = 4.292 Å, c = 7.323 Å
   Y (0.000, 0.000, 0.240): 6 Cu at 3.01–3.06 Å, 6 Ge at 3.01–3.25 Å, 8 Y at 3.51–4.29 Å
   Cu (0.333, 0.667, 0.006): 3 Cu at 2.48 Å, 6 Y at 3.01–3.06 Å
   Ge (0.667, 0.333, 0.527): 3 Ge at 2.51 Å, 6 Y at 3.01–3.25 Å

B) P-6m2, 56.4 Å³ per formula unit, relative energy 0 meV/atom; a = 4.169 Å, c = 3.743 Å
   Y (0.667, 0.333, 0.500): 6 Ge at 3.05 Å, 6 Cu at 3.05 Å, 8 Y at 3.74–4.17 Å
   Cu (0.000, 0.000, 0.000): 3 Ge at 2.41 Å, 6 Y at 3.05 Å
   Ge (0.333, 0.667, 0.000): 3 Cu at 2.41 Å, 6 Y at 3.05 Å

YFe2O4 polymorphs (±5 kJ/mol)

A) C2/m, 86.8 Å³ per formula unit, energy above the lowest 1.5 kJ/mol; a = 16.686 Å, b = 3.473 Å, c = 6.034 Å, β = 96.7 °
   Y (0.249, 0.000, 0.249): 7 O at 2.25–3.16 Å
   Fe (0.070, 0.000, 0.858): 5 O at 1.96–2.14 Å
   Fe (0.931, 0.500, 0.642): 5 O at 1.94–2.07 Å
   O (0.941, 0.000, 0.803): 4 Fe at 1.99–2.14 Å, 1 Y at 3.16 Å
   O (0.944, 0.500, 0.325): 4 Fe at 1.95–2.07 Å
   O (0.188, 0.000, 0.896): 1 Fe at 1.96 Å, 3 Y at 2.25 Å
   O (0.186, 0.500, 0.398): 1 Fe at 1.94 Å, 3 Y at 2.27 Å
B) P2/m, 86.8 Å³ per formula unit, energy above the lowest 1.4 kJ/mol; a = 6.038 Å, b = 3.472 Å, c = 8.531 Å, β = 103.9 °
   Y (0.500, 0.500, 0.000): 8 O at 2.25–3.20 Å
   Y (0.000, 0.000, 0.000): 8 O at 2.24–3.18 Å
   Fe (0.712, 0.500, 0.637): 5 O at 1.94–2.08 Å
   Fe (0.212, 0.000, 0.641): 5 O at 1.95–2.13 Å
   O (0.617, 0.500, 0.386): 4 Fe at 1.95–2.08 Å, 1 Y at 3.20 Å
   O (0.139, 0.000, 0.384): 4 Fe at 1.98–2.13 Å, 1 Y at 3.18 Å
   O (0.791, 0.500, 0.871): 1 Fe at 1.94 Å, 3 Y at 2.27–2.29 Å
   O (0.290, 0.000, 0.877): 1 Fe at 1.95 Å, 3 Y at 2.24 Å
C) P2_1/m, 87.0 Å³ per formula unit, energy above the lowest 0.0 kJ/mol; a = 6.068 Å, b = 3.478 Å, c = 8.494 Å, β = 103.8 °
   Y (0.245, 0.250, 0.992): 7 O at 2.25–3.11 Å
   Fe (0.463, 0.250, 0.642): 5 O at 1.91–2.12 Å
   Fe (0.956, 0.750, 0.637): 5 O at 1.95–2.11 Å
   O (0.398, 0.250, 0.385): 4 Fe at 1.97–2.12 Å
   O (0.859, 0.750, 0.386): 4 Fe at 1.91–2.11 Å, 1 Y at 3.11 Å
   O (0.547, 0.250, 0.876): 1 Fe at 1.93 Å, 3 Y at 2.28 Å
   O (0.035, 0.750, 0.873): 1 Fe at 1.95 Å, 3 Y at 2.25–2.26 Å

YFe4Ge2 polymorphs (±1.1 kcal/mol)

a) Pnnm, 103.6 Å³ per formula unit, relative energy 0.0 kcal/mol; a = 6.684 Å, b = 7.669 Å, c = 4.041 Å
   Y (0.000, 0.500, 0.000): 6 Ge at 2.94–2.97 Å, 14 Fe at 3.05–3.93 Å, 2 Y at 4.04 Å
   Fe (0.144, 0.122, 0.000): 6 Fe at 2.45–2.96 Å, 4 Ge at 2.47–2.69 Å, 3 Y at 3.05–3.26 Å
   Fe (0.562, 0.650, 0.000): 3 Ge at 2.41–2.42 Å, 6 Fe at 2.44–2.96 Å, 4 Y at 3.15–3.93 Å
   Ge (0.253, 0.815, 0.000): 7 Fe at 2.41–2.69 Å, 3 Y at 2.94–2.97 Å
b) P4_2/mnm, 102.8 Å³ per formula unit, relative energy 3.7 kcal/mol; a = 7.328 Å, c = 3.828 Å
   Y (0.500, 0.500, 0.000): 6 Ge at 2.94 Å, 12 Fe at 3.20–3.28 Å, 2 Y at 3.83 Å
   Fe (0.089, 0.647, 0.000): 3 Ge at 2.44 Å, 6 Fe at 2.52–2.74 Å, 3 Y at 3.20–3.28 Å
   Ge (0.784, 0.784, 0.000): 6 Fe at 2.44 Å, 3 Y at 2.94 Å

YFe6Ga6 polymorphs (±2 kcal/mol)

a) Immm, 184.0 Å³ per formula unit, relative energy 0.0 kcal/mol; a = 5.021 Å, b = 8.484 Å, c = 8.636 Å
   Y (0.000, 0.000, 0.500): 8 Ga at 2.84–2.98 Å, 12 Fe at 3.25–3.28 Å
   Ga (0.000, 0.335, 0.500): 6 Fe at 2.60–2.63 Å, 1 Ga at 2.81 Å, 1 Y at 2.84 Å
   Ga (0.500, 0.500, 0.655): 6 Fe at 2.56–2.60 Å, 3 Ga at 2.68–2.87 Å, 1 Y at 2.98 Å
   Ga (0.000, 0.500, 0.185): 6 Fe at 2.53–2.60 Å, 2 Ga at 2.87 Å, 2 Y at 2.98 Å
   Fe (0.500, 0.758, 0.500): 4 Fe at 2.50 Å, 6 Ga at 2.56–2.63 Å, 2 Y at 3.25 Å
   Fe (0.750, 0.750, 0.750): 4 Fe at 2.50 Å, 6 Ga at 2.53–2.60 Å, 2 Y at 3.28 Å

b) Fmmm, 189.9 Å³ per formula unit, relative energy 38.7 kcal/mol; a = 5.190 Å, b = 12.003 Å, c = 12.192 Å
   Y (0.500, 0.500, 0.000): 8 Ga at 3.01–3.27 Å, 12 Fe at 3.16–3.31 Å
   Ga (0.750, 0.250, 0.000): 4 Fe at 2.55 Å, 6 Ga at 2.60–2.77 Å, 2 Y at 3.27 Å
   Ga (0.500, 0.333, 0.816): 6 Fe at 2.52–2.91 Å, 3 Ga at 2.55–2.77 Å, 1 Y at 3.01 Å
   Fe (0.000, 0.103, 0.608): 4 Fe at 2.48–2.63 Å, 6 Ga at 2.55–2.91 Å, 2 Y at 3.16 Å
   Fe (0.250, 0.000, 0.750): 6 Fe at 2.50–2.60 Å, 4 Ga at 2.52 Å, 2 Y at 3.31 Å

YFeAl polymorphs (±7 meV/atom)

1) Amm2, 54.7 Å³ per formula unit, energy above the lowest 2 meV/atom
   Y: 5 Fe at 3.04–3.20 Å, 7 Al at 3.15–3.19 Å, 4 Y at 3.29–3.42 Å
   Y: 5 Al at 3.06–3.21 Å, 7 Fe at 3.08–3.21 Å, 4 Y at 3.10–3.30 Å
   Al: 4 Fe at 2.63–2.75 Å, 2 Al at 2.82 Å, 6 Y at 3.06–3.19 Å
   Al: 2 Fe at 2.64–2.72 Å, 4 Al at 2.67–2.82 Å, 6 Y at 3.16–3.21 Å
   Fe: 6 Al at 2.64–2.75 Å, 6 Y at 3.20 Å
   Fe: 4 Fe at 2.53–2.88 Å, 2 Al at 2.64 Å, 6 Y at 3.04–3.11 Å
   Fe: 4 Fe at 2.56–2.80 Å, 2 Al at 2.63 Å, 6 Y at 3.06–3.12 Å
2) Imma, 54.6 Å³ per formula unit, energy above the lowest 0 meV/atom
   Y: 6 Fe at 3.05–3.20 Å, 6 Al at 3.13–3.17 Å, 4 Y at 3.25–3.33 Å
   Al: 4 Fe at 2.67 Å, 2 Al at 2.73 Å, 6 Y at 3.13–3.17 Å
   Fe: 4 Al at 2.67 Å, 2 Fe at 2.68 Å, 6 Y at 3.05–3.20 Å
3) Amm2, 54.8 Å³ per formula unit, energy above the lowest 2 meV/atom
   Y: 7 Fe at 3.10–3.19 Å, 5 Al at 3.14 Å, 4 Y at 3.20–3.30 Å
   Y: 5 Fe at 3.06–3.27 Å, 7 Al at 3.07–3.22 Å, 4 Y at 3.27–3.41 Å
   Al: 6 Fe at 2.62–2.78 Å, 6 Y at 3.07–3.14 Å
   Al: 4 Al at 2.65–2.76 Å, 2 Fe at 2.74 Å, 6 Y at 3.14–3.22 Å
   Al: 4 Al at 2.67–2.75 Å, 2 Fe at 2.69 Å, 6 Y at 3.14–3.20 Å
   Fe: 2 Fe at 2.55 Å, 4 Al at 2.62–2.74 Å, 6 Y at 3.10–3.27 Å
   Fe: 4 Fe at 2.55–2.77 Å, 2 Al at 2.64–2.78 Å, 6 Y at 3.06–3.16 Å